Crystal structures of Na6InTa3Si6O24 (calculated, ±6 kcal/mol)

A) P1, 509.1 Å³ per formula unit, relative energy 0.0 kcal/mol
   Na: 6 to 8 O at 2.27–2.93 Å
   Ta: 6 O at 1.88–2.06 Å
   In: 6 O at 2.06–2.23 Å
   Si: 4 O at 1.58–1.65 Å
   O: 1 Si at 1.58–1.65 Å, 0 to 1 Ta at 1.88–2.06 Å, 0 to 3 Na at 2.27–2.93 Å, 0 to 1 In at 2.06–2.23 Å
B) P1, 510.7 Å³ per formula unit, relative energy 0.8 kcal/mol
   Na: 5 to 8 O at 2.29–3.01 Å
   Ta: 6 O at 1.89–2.05 Å
   In: 6 O at 2.05–2.20 Å
   Si: 4 O at 1.58–1.67 Å
   O: 1 Si at 1.58–1.67 Å, 0 to 1 In at 2.05–2.20 Å, 0 to 3 Na at 2.29–3.01 Å, 0 to 1 Ta at 1.89–2.05 Å


Crystal structures of Na6La3NbSi2P4O24 (±30 kJ/mol)

a) P1, 562.6 Å³ per formula unit, relative energy 3.9 kJ/mol; a = 9.070 Å, b = 9.183 Å, c = 22.985 Å, α = 89.4 °, β = 89.1 °, γ = 61.8 °
   Na: 4 to 8 O at 2.18–3.04 Å
   La: 6 to 8 O at 2.26–3.38 Å
   Nb: 6 O at 1.85–2.20 Å
   Si: 4 O at 1.58–1.72 Å
   P: 4 O at 1.51–1.59 Å
   O: 0 to 1 Si at 1.58–1.72 Å, 0 to 3 Na at 2.18–3.04 Å, 0 to 2 La at 2.26–3.38 Å, 0 to 1 P at 1.51–1.59 Å, 0 to 1 Nb at 1.85–2.20 Å

b) P1, 541.4 Å³ per formula unit, relative energy 0.0 kJ/mol; a = 9.056 Å, b = 9.058 Å, c = 9.065 Å, α = 90.1 °, β = 118.5 °, γ = 119.4 °
   Na: 6 to 8 O at 2.23–3.03 Å
   La: 7 to 9 O at 2.29–3.14 Å
   Nb: 6 O at 1.88–2.11 Å
   Si: 4 O at 1.60–1.74 Å
   P: 4 O at 1.50–1.59 Å
   O: 0 to 1 P at 1.50–1.59 Å, 0 to 3 Na at 2.23–3.03 Å, 0 to 2 La at 2.29–3.14 Å, 0 to 1 Si at 1.60–1.74 Å, 0 to 1 Nb at 1.88–2.11 Å


Crystal structures of Na6La3TaSi2P4O24 (±6 kcal/mol)

A) P1, 541.6 Å³ per formula unit, energy above the lowest 0.0 kcal/mol; a = 9.056 Å, b = 9.067 Å, c = 9.071 Å, α = 118.6 °, β = 90.0 °, γ = 119.4 °
   Na: 6 to 8 O at 2.23–3.05 Å
   La: 7 to 9 O at 2.28–3.15 Å
   Ta: 6 O at 1.90–2.08 Å
   Si: 4 O at 1.60–1.72 Å
   P: 4 O at 1.50–1.59 Å
   O: 0 to 1 P at 1.50–1.59 Å, 0 to 3 Na at 2.23–3.05 Å, 0 to 2 La at 2.28–3.15 Å, 0 to 1 Si at 1.60–1.72 Å, 0 to 1 Ta at 1.90–2.08 Å
B) P1, 562.5 Å³ per formula unit, energy above the lowest 0.2 kcal/mol; a = 9.066 Å, b = 9.172 Å, c = 23.009 Å, α = 89.4 °, β = 89.1 °, γ = 61.9 °
   Na: 4 to 8 O at 2.18–3.05 Å
   La: 6 to 8 O at 2.26–3.29 Å
   Ta: 6 O at 1.87–2.15 Å
   Si: 4 O at 1.58–1.71 Å
   P: 4 O at 1.51–1.59 Å
   O: 0 to 1 Si at 1.58–1.71 Å, 0 to 3 Na at 2.18–3.05 Å, 0 to 2 La at 2.26–3.29 Å, 0 to 1 P at 1.51–1.59 Å, 0 to 1 Ta at 1.87–2.15 Å